Relaxed crystal structures (calculated, ±1.2 kcal/mol per atom)

### YCo2B2C
Space group I4/mmm (No. 139), 12 atoms in the conventional cell
Cell: a = 3.504 Å, c = 10.518 Å
Y ×2 at 0.0000 0.0000 0.5000; neighbours 4 C at 2.48 Å, 8 B at 2.89 Å, 8 Co at 3.16 Å, 4 Y at 3.50 Å
Co ×4 at 0.5000 0.0000 0.7500; neighbours 4 B at 2.09 Å, 4 Co at 2.48 Å, 4 Y at 3.16 Å
B ×4 at 0.5000 0.5000 0.6420; neighbours 1 C at 1.49 Å, 4 Co at 2.09 Å, 4 Y at 2.89 Å
C ×2 at 0.0000 0.0000 0.0000; neighbours 2 B at 1.49 Å, 4 Y at 2.48 Å
Volume 64.6 Å³ per formula unit, formation energy -63 kcal/mol

### Na4Sr2SiAs4
Space group Cc (No. 9), 44 atoms in the conventional cell
Cell: a = 9.481 Å, b = 16.380 Å, c = 7.390 Å, β = 90.88 °
Na ×4 at 0.7094 0.7643 0.6164; neighbours 5 As at 3.11–3.31 Å, 1 Si at 3.26 Å, 4 Na at 3.30–3.66 Å, 4 Sr at 3.78–4.00 Å
Na ×4 at 0.7921 0.0718 0.8195; neighbours 4 As at 2.91–3.13 Å, 3 Sr at 3.43–3.64 Å, 3 Na at 3.56–4.06 Å
Na ×4 at 0.2113 0.0772 0.7820; neighbours 4 As at 2.92–3.11 Å, 2 Na at 3.30–3.99 Å, 3 Sr at 3.46–3.82 Å
Na ×4 at 0.4937 0.3532 0.7949; neighbours 4 As at 2.96–3.13 Å, 3 Na at 3.32–4.06 Å, 2 Sr at 3.45–3.63 Å
Sr ×4 at 0.2881 0.7606 0.6194; neighbours 6 As at 3.10–3.53 Å, 2 Si at 3.27–3.63 Å, 7 Na at 3.43–4.00 Å, 1 Sr at 4.07 Å
Sr ×4 at 0.5046 0.9755 0.6219; neighbours 6 As at 3.11–3.43 Å, 2 Si at 3.26–3.67 Å, 5 Na at 3.45–3.97 Å, 3 Sr at 3.78–4.07 Å
Si ×4 at 0.4955 0.1671 0.5038; neighbours 4 As at 2.37–2.43 Å, 4 Sr at 3.26–3.67 Å, 1 Na at 3.26 Å
As ×4 at 0.5019 0.1631 0.8290; neighbours 1 Si at 2.40 Å, 4 Na at 3.11–3.13 Å, 4 Sr at 3.14–3.53 Å
As ×4 at 0.2903 0.9049 0.8971; neighbours 1 Si at 2.40 Å, 4 Na at 2.97–3.31 Å, 3 Sr at 3.12–3.26 Å
As ×4 at 0.7096 0.9027 0.9123; neighbours 1 Si at 2.43 Å, 4 Na at 2.96–3.15 Å, 3 Sr at 3.11–3.20 Å
As ×4 at 0.5038 0.6954 0.9048; neighbours 1 Si at 2.37 Å, 5 Na at 2.91–3.29 Å, 2 Sr at 3.10–3.19 Å
Volume 286.9 Å³ per formula unit, formation energy -203 kcal/mol

### Rb4MgH12Se8O24
Space group C2 (No. 5), 98 atoms in the conventional cell
Cell: a = 38.389 Å, b = 6.176 Å, c = 5.962 Å, β = 90.37 °
Rb ×4 at 0.2121 0.2329 0.4812; neighbours 9 O at 2.89–3.76 Å
Rb ×4 at 0.0624 0.7746 0.9787; neighbours 8 O at 2.82–3.74 Å
Mg ×2 at 0.5000 0.1080 0.5000; neighbours 2 O at 2.02 Å
H ×4 at 0.0317 0.9877 0.5127; neighbours 1 O at 1.02 Å
H ×4 at 0.2341 0.0052 0.9717; neighbours 1 O at 1.00 Å
H ×4 at 0.1432 0.4513 0.7686; neighbours 1 O at 1.01 Å
H ×4 at 0.1287 0.5514 0.2728; neighbours 1 O at 1.01 Å
H ×4 at 0.0702 0.2992 0.1471; neighbours 1 O at 1.02 Å
H ×4 at 0.1991 0.7114 0.6557; neighbours 1 O at 1.02 Å
Se ×4 at 0.0682 0.3017 0.5310; neighbours 3 O at 1.65–1.75 Å
Se ×4 at 0.2013 0.7002 0.0400; neighbours 3 O at 1.64–1.76 Å
Se ×4 at 0.1378 0.1678 0.0192; neighbours 3 O at 1.66–1.76 Å
Se ×4 at 0.1333 0.8412 0.5190; neighbours 3 O at 1.66–1.76 Å
O ×4 at 0.0569 0.0275 0.5470; neighbours 1 H at 1.02 Å, 1 Se at 1.75 Å, 2 Rb at 3.02–3.74 Å
O ×4 at 0.2118 0.9754 0.0529; neighbours 1 H at 1.00 Å, 1 Se at 1.75 Å, 2 Rb at 3.01–3.76 Å
O ×4 at 0.1472 0.3250 0.2371; neighbours 1 Se at 1.66 Å, 1 Rb at 2.93 Å
O ×4 at 0.1257 0.6859 0.7408; neighbours 1 Se at 1.66 Å, 1 Rb at 2.87 Å
O ×4 at 0.0527 0.3563 0.2602; neighbours 1 H at 1.02 Å, 1 Se at 1.75 Å, 1 Rb at 3.10 Å
O ×4 at 0.2169 0.6535 0.7677; neighbours 1 H at 1.02 Å, 1 Se at 1.76 Å, 2 Rb at 3.11–3.15 Å
O ×4 at 0.0951 0.2042 0.9701; neighbours 1 Se at 1.68 Å, 2 Rb at 2.94–3.74 Å
O ×4 at 0.1760 0.8123 0.4694; neighbours 1 Se at 1.68 Å, 1 Rb at 2.94 Å
O ×4 at 0.0366 0.4306 0.6618; neighbours 1 Se at 1.65 Å, 1 Mg at 2.02 Å, 1 Rb at 3.01 Å
O ×4 at 0.2330 0.5803 0.1780; neighbours 1 Se at 1.64 Å, 2 Rb at 2.92–3.07 Å
O ×4 at 0.1559 0.3102 0.7917; neighbours 1 H at 1.01 Å, 1 Se at 1.76 Å, 1 Rb at 2.89 Å
O ×4 at 0.1152 0.6895 0.2970; neighbours 1 H at 1.01 Å, 1 Se at 1.76 Å, 1 Rb at 2.82 Å
Volume 706.7 Å³ per formula unit, formation energy -1270 kcal/mol

### Ba7ZrN6
Space group Pbcn (No. 60), 56 atoms in the conventional cell
Cell: a = 12.399 Å, b = 7.068 Å, c = 14.691 Å
Ba ×8 at 0.5293 0.2396 0.4792; neighbours 5 N at 2.65–3.37 Å
Ba ×8 at 0.7433 0.3050 0.1298; neighbours 5 N at 2.61–3.18 Å
Ba ×8 at 0.7879 0.1053 0.3832; neighbours 5 N at 2.64–3.35 Å
Ba ×4 at 0.5000 0.9410 0.2500; neighbours 4 N at 2.78–2.87 Å
Zr ×4 at 0.5000 0.4360 0.2500; neighbours 4 N at 2.08–2.11 Å
N ×8 at 0.6252 0.2548 0.2927; neighbours 1 Zr at 2.11 Å, 5 Ba at 2.64–3.01 Å
N ×8 at 0.6640 0.0840 0.0044; neighbours 6 Ba at 2.61–2.93 Å
N ×8 at 0.9441 0.1107 0.1461; neighbours 1 Zr at 2.08 Å, 6 Ba at 2.69–3.37 Å
Volume 321.9 Å³ per formula unit, formation energy -251 kcal/mol

---

Relaxed crystal structure (±0.03 eV/atom)

### TlPO3
Space group Pbcn (No. 60), 120 atoms in the conventional cell
Cell: a = 15.780 Å, b = 10.692 Å, c = 11.012 Å
Tl ×8 at 0.7350 0.4986 0.4273; neighbours 5 O at 2.58–3.09 Å
Tl ×8 at 0.9141 0.9532 0.1581; neighbours 6 O at 2.78–3.04 Å
Tl ×8 at 0.6071 0.9139 0.6790; neighbours 4 O at 2.67–2.94 Å
P ×8 at 0.5824 0.2654 0.9031; neighbours 4 O at 1.49–1.60 Å
P ×8 at 0.0774 0.7070 0.0194; neighbours 4 O at 1.48–1.61 Å
P ×8 at 0.1887 0.7242 0.8074; neighbours 4 O at 1.48–1.61 Å
O ×8 at 0.7720 0.3997 0.1688; neighbours 1 P at 1.49 Å, 4 Tl at 2.76–3.09 Å
O ×8 at 0.4440 0.6032 0.1207; neighbours 1 P at 1.49 Å, 3 Tl at 2.78–3.09 Å
O ×8 at 0.2605 0.3298 0.7591; neighbours 1 P at 1.48 Å, 2 Tl at 2.67–2.75 Å
O ×8 at 0.0546 0.2010 0.6149; neighbours 1 P at 1.48 Å, 2 Tl at 2.80–3.04 Å
O ×8 at 0.3509 0.7550 0.0030; neighbours 1 P at 1.49 Å, 2 Tl at 2.71–3.02 Å
O ×8 at 0.9977 0.3214 0.4331; neighbours 2 P at 1.60 Å
O ×8 at 0.6120 0.0829 0.4457; neighbours 1 P at 1.49 Å, 2 Tl at 2.58–2.94 Å
O ×8 at 0.6090 0.1966 0.7799; neighbours 2 P at 1.60 Å
O ×8 at 0.3588 0.2760 0.9266; neighbours 2 P at 1.61 Å
Volume 77.4 Å³ per formula unit, formation energy -2.026 eV/atom